Crystal structures (computed, ±1.2 kcal/mol per atom)

FeOF
Space group Pm (No. 6), 36 atoms in the conventional cell
Cell: a = 9.211 Å, b = 3.031 Å, c = 13.840 Å, β = 90.01 °
Fe ×1 at 0.9866 0.5000 0.9931; neighbours 2 O at 1.87 Å, 4 F at 1.99–2.09 Å
Fe ×1 at 0.9824 0.5000 0.3288; neighbours 3 O at 1.89 Å, 3 F at 2.06–2.10 Å
Fe ×1 at 0.9874 0.5000 0.6599; neighbours 4 O at 1.90–1.95 Å, 2 F at 2.13 Å
Fe ×1 at 0.7411 0.0000 0.1835; neighbours 3 O at 1.88 Å, 3 F at 2.07–2.12 Å
Fe ×1 at 0.7717 0.0000 0.4970; neighbours 3 O at 1.87–1.90 Å, 3 F at 2.08–2.10 Å
Fe ×1 at 0.7726 0.0000 0.8274; neighbours 3 O at 1.87–1.93 Å, 3 F at 2.05–2.12 Å
Fe ×1 at 0.4899 0.5000 0.3255; neighbours 3 O at 1.89 Å, 3 F at 2.03–2.10 Å
Fe ×1 at 0.4832 0.5000 0.9960; neighbours 3 O at 1.89 Å, 3 F at 2.06–2.12 Å
Fe ×1 at 0.4834 0.5000 0.6605; neighbours 3 O at 1.89 Å, 3 F at 2.04–2.11 Å
Fe ×1 at 0.2721 0.0000 0.1647; neighbours 3 O at 1.88 Å, 3 F at 2.09 Å
Fe ×1 at 0.2405 0.0000 0.5163; neighbours 3 O at 1.89 Å, 3 F at 2.09–2.11 Å
Fe ×1 at 0.2744 0.0000 0.8278; neighbours 3 O at 1.88 Å, 3 F at 2.03–2.14 Å
O ×1 at 0.9062 0.0000 0.2638; neighbours 3 Fe at 1.88 Å
O ×1 at 0.8980 0.0000 0.6025; neighbours 3 Fe at 1.87–1.90 Å
O ×1 at 0.9009 0.0000 0.9380; neighbours 3 Fe at 1.87–1.93 Å
O ×1 at 0.8538 0.5000 0.7689; neighbours 3 Fe at 1.87–1.95 Å
O ×1 at 0.8484 0.5000 0.4319; neighbours 3 Fe at 1.89 Å
O ×1 at 0.6471 0.5000 0.2357; neighbours 3 Fe at 1.89–1.91 Å
O ×1 at 0.3948 0.0000 0.2734; neighbours 3 Fe at 1.88 Å
O ×1 at 0.4036 0.0000 0.9341; neighbours 3 Fe at 1.89 Å
O ×1 at 0.4069 0.0000 0.5974; neighbours 3 Fe at 1.89 Å
O ×1 at 0.3518 0.5000 0.1016; neighbours 3 Fe at 1.90 Å
O ×1 at 0.3518 0.5000 0.7660; neighbours 3 Fe at 1.88–1.90 Å
O ×1 at 0.1481 0.5000 0.5690; neighbours 3 Fe at 1.89–1.94 Å
F ×1 at 0.8464 0.5000 0.1024; neighbours 3 Fe at 1.99–2.12 Å
F ×1 at 0.6529 0.5000 0.5658; neighbours 3 Fe at 2.04–2.10 Å
F ×1 at 0.6523 0.5000 0.8984; neighbours 3 Fe at 2.06–2.12 Å
F ×1 at 0.6072 0.0000 0.0636; neighbours 3 Fe at 2.07–2.12 Å
F ×1 at 0.5921 0.0000 0.4058; neighbours 3 Fe at 2.08–2.10 Å
F ×1 at 0.6025 0.0000 0.7315; neighbours 3 Fe at 2.05–2.11 Å
F ×1 at 0.3447 0.5000 0.4361; neighbours 3 Fe at 2.03–2.11 Å
F ×1 at 0.1505 0.5000 0.2302; neighbours 3 Fe at 2.06–2.09 Å
F ×1 at 0.1535 0.5000 0.9016; neighbours 3 Fe at 1.99–2.14 Å
F ×1 at 0.0962 0.0000 0.0678; neighbours 3 Fe at 2.09 Å
F ×1 at 0.1047 0.0000 0.3957; neighbours 3 Fe at 2.09–2.10 Å
F ×1 at 0.1003 0.0000 0.7384; neighbours 3 Fe at 2.03–2.13 Å
Volume 32.2 Å³ per formula unit, formation energy -145 kcal/mol

---

C8H12N8O16Si
Space group P-42_1c (No. 114), 90 atoms in the conventional cell
Cell: a = 9.862 Å, c = 9.707 Å
Si ×2 at 0.5000 0.5000 0.0000; neighbours 4 C at 1.88 Å
H ×8 at 0.3209 0.4336 0.8298; neighbours 1 C at 1.09 Å
H ×8 at 0.3668 0.6054 0.8091; neighbours 1 C at 1.09 Å
H ×8 at 0.0716 0.6607 0.1116; neighbours 1 N at 1.02 Å
C ×8 at 0.3490 0.5257 0.8850; neighbours 2 H at 1.09 Å, 1 O at 1.45 Å, 1 Si at 1.88 Å
C ×8 at 0.1296 0.6152 0.9099; neighbours 2 O at 1.20–1.33 Å, 1 N at 1.39 Å
N ×8 at 0.9313 0.7378 0.9851; neighbours 2 O at 1.21 Å, 1 N at 1.37 Å
N ×8 at 0.0378 0.6526 0.0123; neighbours 1 H at 1.02 Å, 1 N at 1.37 Å, 1 C at 1.39 Å
O ×8 at 0.2378 0.5656 0.9743; neighbours 2 C at 1.33–1.45 Å
O ×8 at 0.1131 0.6244 0.7878; neighbours 1 C at 1.20 Å
O ×8 at 0.8788 0.7352 0.8720; neighbours 1 N at 1.21 Å
O ×8 at 0.8951 0.8075 0.0828; neighbours 1 N at 1.22 Å
Volume 472.1 Å³ per formula unit, formation energy -414 kcal/mol

---

Li7Ho3Mo8O32
Space group P1 (No. 1), 50 atoms in the conventional cell
Cell: a = 6.705 Å, b = 9.775 Å, c = 10.555 Å, α = 66.33 °, β = 82.99 °, γ = 74.78 °
Li ×1 at 0.5047 0.5037 0.5020; neighbours 4 O at 1.95–2.02 Å
Li ×1 at 0.9974 0.0001 0.5002; neighbours 4 O at 1.94–2.03 Å
Li ×1 at 0.4892 0.1428 0.6363; neighbours 5 O at 1.92–2.15 Å
Li ×1 at 0.9893 0.6374 0.6387; neighbours 5 O at 1.98–2.18 Å
Li ×1 at 0.0115 0.3564 0.3681; neighbours 5 O at 1.95–2.14 Å
Li ×1 at 0.5136 0.8587 0.3645; neighbours 5 O at 1.95–2.21 Å
Li ×1 at 0.7397 0.4684 0.9007; neighbours 4 O at 2.06–2.25 Å
Ho ×1 at 0.2752 0.9549 0.9383; neighbours 8 O at 2.30–2.42 Å
Ho ×1 at 0.7257 0.0474 0.0604; neighbours 8 O at 2.30–2.42 Å
Ho ×1 at 0.2316 0.5419 0.0583; neighbours 8 O at 2.29–2.41 Å
Mo ×1 at 0.3811 0.7684 0.7007; neighbours 4 O at 1.72–1.81 Å
Mo ×1 at 0.8811 0.2731 0.7042; neighbours 5 O at 1.72–2.70 Å
Mo ×1 at 0.1198 0.7277 0.2997; neighbours 4 O at 1.72–1.84 Å
Mo ×1 at 0.6142 0.2307 0.3026; neighbours 4 O at 1.72–1.80 Å
Mo ×1 at 0.3546 0.3581 0.8143; neighbours 5 O at 1.76–2.50 Å
Mo ×1 at 0.8462 0.8590 0.8171; neighbours 5 O at 1.73–2.55 Å
Mo ×1 at 0.1537 0.1422 0.1812; neighbours 5 O at 1.75–2.63 Å
Mo ×1 at 0.6556 0.6393 0.1829; neighbours 6 O at 1.75–2.70 Å
O ×1 at 0.5970 0.2924 0.9042; neighbours 2 Mo at 1.81–2.70 Å, 1 Li at 2.16 Å, 1 Ho at 2.30 Å
O ×1 at 0.0921 0.7941 0.9083; neighbours 1 Mo at 1.84 Å, 2 Ho at 2.34–2.36 Å
O ×1 at 0.9150 0.1956 0.0985; neighbours 1 Mo at 1.77 Å, 1 Ho at 2.33 Å
O ×1 at 0.4098 0.7056 0.0895; neighbours 1 Mo at 1.85 Å, 2 Ho at 2.32–2.37 Å
O ×1 at 0.6291 0.3075 0.6450; neighbours 2 Mo at 1.77–2.50 Å, 2 Li at 1.95–2.10 Å
O ×1 at 0.1268 0.8064 0.6449; neighbours 2 Mo at 1.77–2.55 Å, 2 Li at 1.95–2.12 Å
O ×1 at 0.8659 0.1951 0.3599; neighbours 2 Mo at 1.76–2.63 Å, 2 Li at 1.94–2.09 Å
O ×1 at 0.3706 0.6952 0.3559; neighbours 2 Mo at 1.76–2.59 Å, 2 Li at 1.96–2.10 Å
O ×1 at 0.0447 0.2622 0.5680; neighbours 1 Mo at 1.72 Å, 1 Li at 1.95 Å
O ×1 at 0.5470 0.7616 0.5640; neighbours 1 Mo at 1.72 Å, 1 Li at 1.95 Å
O ×1 at 0.4485 0.2346 0.4399; neighbours 1 Mo at 1.72 Å, 1 Li at 1.92 Å
O ×1 at 0.9533 0.7347 0.4355; neighbours 1 Mo at 1.72 Å, 1 Li at 1.98 Å
O ×1 at 0.4416 0.5969 0.8565; neighbours 1 Mo at 1.81 Å, 1 Li at 2.06 Å, 1 Ho at 2.36 Å
O ×1 at 0.9475 0.0947 0.8628; neighbours 1 Mo at 1.86 Å, 2 Ho at 2.30–2.37 Å
O ×1 at 0.0541 0.8981 0.1381; neighbours 1 Mo at 1.84 Å, 2 Ho at 2.33–2.38 Å
O ×1 at 0.5494 0.4063 0.1522; neighbours 2 Mo at 1.80–2.70 Å, 1 Ho at 2.29 Å
O ×1 at 0.3023 0.2009 0.7905; neighbours 1 Mo at 1.78 Å, 1 Li at 2.10 Å, 1 Ho at 2.32 Å
O ×1 at 0.7964 0.7055 0.7947; neighbours 1 Mo at 1.73 Å, 2 Li at 2.18–2.25 Å
O ×1 at 0.1975 0.2986 0.2096; neighbours 1 Mo at 1.77 Å, 1 Li at 2.13 Å, 1 Ho at 2.32 Å
O ×1 at 0.6951 0.7995 0.2075; neighbours 1 Mo at 1.78 Å, 1 Li at 2.11 Å, 1 Ho at 2.34 Å
O ×1 at 0.3086 0.5190 0.6576; neighbours 1 Mo at 1.76 Å, 2 Li at 2.00–2.14 Å
O ×1 at 0.8065 0.0163 0.6591; neighbours 1 Mo at 1.75 Å, 2 Li at 2.02–2.15 Å
O ×1 at 0.1846 0.9834 0.3387; neighbours 1 Mo at 1.75 Å, 2 Li at 2.03–2.21 Å
O ×1 at 0.6978 0.4859 0.3436; neighbours 1 Mo at 1.75 Å, 2 Li at 2.02–2.14 Å
O ×1 at 0.6467 0.9209 0.9286; neighbours 1 Mo at 1.82 Å, 2 Ho at 2.38–2.42 Å
O ×1 at 0.1683 0.4092 0.9313; neighbours 1 Mo at 1.77 Å, 1 Ho at 2.34 Å
O ×1 at 0.8594 0.5916 0.0760; neighbours 1 Mo at 1.75 Å, 1 Ho at 2.41 Å
O ×1 at 0.3540 0.0787 0.0708; neighbours 1 Mo at 1.82 Å, 2 Ho at 2.36–2.42 Å
O ×1 at 0.3936 0.9339 0.7312; neighbours 1 Mo at 1.79 Å, 1 Li at 2.12 Å, 1 Ho at 2.30 Å
O ×1 at 0.8954 0.4384 0.7270; neighbours 1 Mo at 1.75 Å, 2 Li at 2.02–2.08 Å
O ×1 at 0.1148 0.5603 0.2726; neighbours 1 Mo at 1.78 Å, 1 Li at 2.10 Å, 1 Ho at 2.36 Å
O ×1 at 0.6022 0.0668 0.2679; neighbours 1 Mo at 1.80 Å, 1 Li at 2.09 Å, 1 Ho at 2.31 Å
Volume 611.3 Å³ per formula unit, formation energy -2838 kcal/mol

---

Rb2Cd2S3O12
Space group P2_1 (No. 4), 76 atoms in the conventional cell
Cell: a = 10.252 Å, b = 10.326 Å, c = 10.415 Å, β = 91.57 °
Rb ×2 at 0.7046 0.0494 0.0567; neighbours 12 O at 2.83–3.62 Å
Rb ×2 at 0.2174 0.1831 0.4461; neighbours 12 O at 2.80–3.76 Å
Rb ×2 at 0.0853 0.8146 0.1854; neighbours 13 O at 2.72–3.68 Å
Rb ×2 at 0.5565 0.3867 0.3331; neighbours 12 O at 2.81–3.73 Å
Cd ×2 at 0.3514 0.1891 0.1046; neighbours 6 O at 2.23–2.33 Å
Cd ×2 at 0.8631 0.0506 0.4058; neighbours 6 O at 2.17–2.41 Å
Cd ×2 at 0.9432 0.4367 0.1634; neighbours 5 O at 2.25–2.34 Å
Cd ×2 at 0.4129 0.7365 0.3278; neighbours 6 O at 2.23–2.38 Å
S ×2 at 0.8656 0.3534 0.4844; neighbours 4 O at 1.46–1.48 Å
S ×2 at 0.0328 0.1476 0.1077; neighbours 4 O at 1.46–1.48 Å
S ×2 at 0.5280 0.0593 0.3818; neighbours 4 O at 1.46–1.48 Å
S ×2 at 0.7219 0.7095 0.2057; neighbours 4 O at 1.45–1.56 Å
S ×2 at 0.6293 0.3752 0.9958; neighbours 4 O at 1.47 Å
S ×2 at 0.8010 0.9723 0.7291; neighbours 3 O at 1.51 Å
O ×2 at 0.6553 0.1029 0.3367; neighbours 1 S at 1.47 Å, 1 Cd at 2.29 Å, 2 Rb at 3.02–3.10 Å
O ×2 at 0.7945 0.9551 0.5854; neighbours 1 S at 1.51 Å, 1 Cd at 2.25 Å, 1 Rb at 2.83 Å
O ×2 at 0.9431 0.2325 0.4943; neighbours 1 S at 1.48 Å, 1 Cd at 2.24 Å, 2 Rb at 2.92–3.46 Å
O ×2 at 0.6135 0.6430 0.2635; neighbours 1 S at 1.45 Å, 1 Cd at 2.38 Å, 2 Rb at 2.81–3.47 Å
O ×2 at 0.5790 0.5087 0.0032; neighbours 1 S at 1.47 Å, 1 Cd at 2.30 Å, 2 Rb at 2.99–3.67 Å
O ×2 at 0.6866 0.7775 0.0880; neighbours 1 S at 1.45 Å, 1 Cd at 2.23 Å, 1 Rb at 2.83 Å
O ×2 at 0.6268 0.3309 0.8621; neighbours 1 S at 1.47 Å, 1 Cd at 2.23 Å, 2 Rb at 3.01–3.62 Å
O ×2 at 0.1614 0.0976 0.1531; neighbours 1 S at 1.48 Å, 1 Cd at 2.24 Å, 2 Rb at 3.05–3.21 Å
O ×2 at 0.9437 0.1528 0.2152; neighbours 1 S at 1.46 Å, 1 Cd at 2.41 Å, 2 Rb at 3.11–3.66 Å
O ×2 at 0.8483 0.9051 0.2562; neighbours 1 O at 1.47 Å, 1 Cd at 2.17 Å, 2 Rb at 2.72–2.92 Å
O ×2 at 0.7099 0.8713 0.7805; neighbours 1 S at 1.51 Å, 1 Cd at 2.33 Å, 3 Rb at 2.95–3.42 Å
O ×2 at 0.8429 0.3906 0.3490; neighbours 1 S at 1.47 Å, 1 Cd at 2.26 Å, 2 Rb at 2.94–3.76 Å
O ×2 at 0.4258 0.1043 0.2901; neighbours 1 S at 1.47 Å, 1 Cd at 2.24 Å, 2 Rb at 2.84–3.24 Å
O ×2 at 0.0480 0.2805 0.0566; neighbours 1 S at 1.48 Å, 1 Cd at 2.25 Å, 1 Rb at 2.86 Å
O ×2 at 0.5224 0.9184 0.3970; neighbours 1 S at 1.46 Å, 1 Cd at 2.29 Å, 1 Rb at 2.96 Å
O ×2 at 0.5012 0.1204 0.5072; neighbours 1 S at 1.48 Å, 1 Cd at 2.25 Å, 3 Rb at 3.00–3.35 Å
O ×2 at 0.7376 0.3333 0.5423; neighbours 1 S at 1.47 Å, 1 Cd at 2.31 Å, 3 Rb at 2.88–3.64 Å
O ×2 at 0.8376 0.6306 0.1941; neighbours 1 S at 1.45 Å, 1 Cd at 2.30 Å, 1 Rb at 3.17 Å
O ×2 at 0.9337 0.4571 0.5548; neighbours 1 S at 1.46 Å, 1 Cd at 2.32 Å, 2 Rb at 2.80–3.09 Å
O ×2 at 0.5491 0.2899 0.0758; neighbours 1 S at 1.48 Å, 1 Cd at 2.31 Å, 2 Rb at 2.86–2.96 Å
O ×2 at 0.7529 0.8153 0.3094; neighbours 1 O at 1.47 Å, 1 S at 1.56 Å, 3 Rb at 2.90–3.68 Å
O ×2 at 0.9791 0.0621 0.0055; neighbours 1 S at 1.48 Å, 1 Cd at 2.34 Å, 3 Rb at 2.88–3.33 Å
O ×2 at 0.7407 0.1023 0.7588; neighbours 1 S at 1.51 Å, 1 Cd at 2.27 Å, 2 Rb at 2.88–3.18 Å
O ×2 at 0.7650 0.3676 0.0462; neighbours 1 S at 1.48 Å, 1 Cd at 2.28 Å, 3 Rb at 2.95–3.73 Å
Volume 275.5 Å³ per formula unit, formation energy -750 kcal/mol

---

Ti2GaC
Space group P6_3/mmc (No. 194), 8 atoms in the conventional cell
Cell: a = 3.063 Å, c = 13.360 Å
Ti ×4 at 0.3333 0.6667 0.0858; neighbours 3 C at 2.11 Å, 3 Ga at 2.82 Å, 9 Ti at 2.90–3.06 Å
Ga ×2 at 0.3333 0.6667 0.7500; neighbours 6 Ti at 2.82 Å
C ×2 at 0.0000 0.0000 0.5000; neighbours 6 Ti at 2.11 Å
Volume 54.3 Å³ per formula unit, formation energy -75 kcal/mol
Same arrangement of atoms: Ti2GeC, Ti2AlC

---

CaMg2MnFe2P4O26
Space group P1 (No. 1), 72 atoms in the conventional cell
Cell: a = 6.888 Å, b = 10.405 Å, c = 13.164 Å, α = 76.47 °, β = 87.95 °, γ = 89.09 °
Ca: neighbours 8 O at 2.31–2.81 Å
Mg: neighbours 4 to 6 O at 1.88–2.45 Å
Mn: neighbours 6 O at 1.87–2.26 Å
Fe: neighbours 5 to 6 O at 1.75–2.26 Å
P: neighbours 4 O at 1.48–1.60 Å
O: neighbours 0 to 1 P at 1.48–1.60 Å, 0 to 1 Mn at 1.87–2.26 Å, 0 to 1 Ca at 2.31–2.81 Å, 0 to 2 Mg at 1.88–2.45 Å, 0 to 2 Fe at 1.75–2.26 Å, 0 to 1 O at 1.20–1.31 Å
Volume 458.4 Å³ per formula unit, formation energy -1525 kcal/mol